## Crystal structures (computed, from a machine-learned potential, ±0.04 eV per atom)

NdAsO4
Space group I4_1/amd (No. 141), 24 atoms in the conventional cell
Cell: a = 7.232 Å, c = 6.423 Å
Nd ×4; neighbours 8 O at 2.38–2.49 Å
As ×4; neighbours 4 O at 1.68 Å
O ×16; neighbours 1 As at 1.68 Å, 2 Nd at 2.38–2.49 Å
Volume 84.0 Å³ per formula unit, formation energy -16.17 eV per formula unit

Y2O3
Space group P1 (No. 1), 100 atoms in the conventional cell
Cell: a = 11.036 Å, b = 11.426 Å, c = 11.979 Å, α = 92.61 °, β = 93.64 °, γ = 96.69 °
Y: neighbours 5 to 7 O at 2.05–3.17 Å
O: neighbours 3 to 6 Y at 2.05–3.17 Å
Volume 74.7 Å³ per formula unit, formation energy -18.63 eV per formula unit

U2Se3
Space group Pnma (No. 62), 20 atoms in the conventional cell
Cell: a = 11.234 Å, b = 4.059 Å, c = 10.940 Å
U ×4; neighbours 7 Se at 2.91–2.95 Å
U ×4; neighbours 8 Se at 2.97–3.40 Å
Se ×4; neighbours 5 U at 2.91–2.97 Å
Se ×4; neighbours 5 U at 2.92–3.02 Å
Se ×4; neighbours 5 U at 2.93–3.40 Å
Volume 124.7 Å³ per formula unit, formation energy -8.34 eV per formula unit

Na4Cu15V20O60
Space group R3 (No. 146), 297 atoms in the conventional cell
Cell: a = 10.207 Å, c = 31.257 Å
Na ×3; neighbours 12 O at 2.55–2.58 Å
Na ×3; neighbours 12 O at 2.56 Å
Na ×3; neighbours 12 O at 2.56 Å
Na ×3; neighbours 12 O at 2.56 Å
V ×3; neighbours 6 O at 1.82–1.99 Å
V ×3; neighbours 6 O at 1.80–2.02 Å
V ×3; neighbours 6 O at 1.85–1.96 Å
V ×3; neighbours 6 O at 1.85–1.97 Å
V ×3; neighbours 6 O at 1.82–1.99 Å
V ×9; neighbours 6 O at 1.84–1.98 Å
V ×9; neighbours 6 O at 1.79–2.04 Å
V ×9; neighbours 6 O at 1.82–2.01 Å
V ×9; neighbours 6 O at 1.84–1.98 Å
V ×9; neighbours 6 O at 1.82–2.00 Å
Cu ×9; neighbours 4 O at 1.95 Å
Cu ×9; neighbours 4 O at 1.95 Å
Cu ×9; neighbours 4 O at 1.94 Å
Cu ×9; neighbours 4 O at 1.94 Å
Cu ×9; neighbours 4 O at 1.95 Å
O ×9; neighbours 2 V at 1.84–1.97 Å, 1 Cu at 1.95 Å, 1 Na at 2.57 Å
O ×9; neighbours 2 V at 1.84–1.99 Å, 1 Cu at 1.94 Å, 1 Na at 2.56 Å
O ×9; neighbours 2 V at 1.80–1.98 Å, 1 Cu at 1.95 Å
O ×9; neighbours 2 V at 1.84–1.98 Å, 1 Cu at 1.95 Å, 1 Na at 2.57 Å
O ×9; neighbours 2 V at 1.82–2.02 Å, 1 Cu at 1.95 Å, 1 Na at 2.57 Å
O ×9; neighbours 2 V at 1.85–1.97 Å, 1 Cu at 1.94 Å, 1 Na at 2.56 Å
O ×9; neighbours 2 V at 1.82–2.02 Å, 1 Cu at 1.95 Å, 1 Na at 2.57 Å
O ×9; neighbours 2 V at 1.84–1.98 Å, 1 Cu at 1.95 Å, 1 Na at 2.57 Å
O ×9; neighbours 2 V at 1.83–2.00 Å, 1 Cu at 1.95 Å, 1 Na at 2.57 Å
O ×9; neighbours 2 V at 1.80–1.98 Å, 1 Cu at 1.95 Å
O ×9; neighbours 2 V at 1.80–1.97 Å, 1 Cu at 1.95 Å
O ×9; neighbours 2 V at 1.82–2.01 Å, 1 Cu at 1.95 Å, 1 Na at 2.58 Å
O ×9; neighbours 2 V at 1.82–2.04 Å, 1 Cu at 1.95 Å, 1 Na at 2.56 Å
O ×9; neighbours 2 V at 1.85–1.97 Å, 1 Cu at 1.95 Å, 1 Na at 2.56 Å
O ×9; neighbours 2 V at 1.85–1.96 Å, 1 Cu at 1.94 Å, 1 Na at 2.56 Å
O ×9; neighbours 2 V at 1.82–2.02 Å, 1 Cu at 1.95 Å, 1 Na at 2.57 Å
O ×9; neighbours 2 V at 1.79–1.99 Å, 1 Cu at 1.95 Å
O ×9; neighbours 2 V at 1.84–1.99 Å, 1 Cu at 1.94 Å, 1 Na at 2.55 Å
O ×9; neighbours 2 V at 1.85–1.97 Å, 1 Cu at 1.95 Å, 1 Na at 2.57 Å
O ×9; neighbours 2 V at 1.85–1.96 Å, 1 Cu at 1.95 Å, 1 Na at 2.57 Å
Volume 940.0 Å³ per formula unit, formation energy -193.24 eV per formula unit